Relaxed crystal structures (computed, from a machine-learned potential, ±0.05 eV per atom)

### NaCaYWO6
Space group F-43m (No. 216), 40 atoms in the conventional cell
Cell: a = 8.168 Å
Na ×4 at 0.5000 0.5000 0.5000; neighbours 12 O at 2.89 Å
Ca ×4 at 0.5000 0.5000 0.0000; neighbours 12 O at 2.89 Å
Y ×4 at 0.7500 0.7500 0.7500; neighbours 6 O at 2.18 Å
W ×4 at 0.7500 0.7500 0.2500; neighbours 6 O at 1.90 Å
O ×24 at 0.4830 0.7500 0.7500; neighbours 1 W at 1.90 Å, 1 Y at 2.18 Å, 2 Na at 2.89 Å, 2 Ca at 2.89 Å
Volume 136.2 Å³ per formula unit, formation energy -28.35 eV per formula unit
Same arrangement of atoms: KEuYWO6, BaSrCeTiO6, KEuAlBiO6, BaEuZrSnO6

### W5Si3
Space group I4/mcm (No. 140), 32 atoms in the conventional cell
Cell: a = 9.592 Å, c = 4.952 Å
Si ×4 at 0.0000 0.0000 0.2500; neighbours 2 Si at 2.48 Å, 8 W at 2.58 Å
Si ×8 at 0.8320 0.6680 0.0000; neighbours 10 W at 2.52–2.83 Å
W ×16 at 0.9247 0.7765 0.5000; neighbours 6 Si at 2.52–2.83 Å, 9 W at 2.73–3.20 Å
W ×4 at 0.0000 0.5000 0.7500; neighbours 10 W at 2.48–3.01 Å, 4 Si at 2.59 Å
Volume 113.9 Å³ per formula unit, formation energy -1.13 eV per formula unit
Same arrangement of atoms: Cr5Ge3, Nb5Ga3, Re5Si3, Ta5Ge3

### NdRu2Si2
Space group I4/mmm (No. 139), 10 atoms in the conventional cell
Cell: a = 4.189 Å, c = 9.629 Å
Nd ×2 at 0.0000 0.0000 0.0000; neighbours 8 Ru at 3.19 Å, 10 Si at 3.23–3.52 Å, 4 Nd at 4.19 Å
Si ×4 at 0.5000 0.5000 0.1348; neighbours 4 Ru at 2.37 Å, 1 Si at 2.60 Å, 5 Nd at 3.23–3.52 Å
Ru ×4 at 0.5000 0.0000 0.2500; neighbours 4 Si at 2.37 Å, 4 Ru at 2.96 Å, 4 Nd at 3.19 Å
Volume 84.5 Å³ per formula unit, formation energy -4.44 eV per formula unit
Same arrangement of atoms: EuPd2Si2, LuOs2Si2, CaNi2Ge2, NdOs2Si2

### Ba6MgSc2C2O6F14
Space group P1 (No. 1), 31 atoms in the conventional cell
Cell: a = 6.552 Å, b = 8.605 Å, c = 8.786 Å, α = 96.58 °, β = 94.26 °, γ = 92.25 °
Ba ×1 at 0.8749 0.6025 0.8536; neighbours 7 F at 2.57–3.35 Å, 3 O at 2.71–3.13 Å
Ba ×1 at 0.2175 0.8560 0.6195; neighbours 7 F at 2.65–3.23 Å, 3 O at 2.68–3.08 Å
Ba ×1 at 0.7429 0.1622 0.3991; neighbours 7 F at 2.56–3.19 Å, 3 O at 2.70–3.50 Å
Ba ×1 at 0.1960 0.9392 0.1301; neighbours 8 F at 2.65–2.92 Å
Ba ×1 at 0.7194 0.1009 0.9107; neighbours 10 F at 2.54–3.18 Å
Ba ×1 at 0.2722 0.4147 0.1757; neighbours 6 F at 2.62–3.18 Å, 3 O at 2.66–2.94 Å
Mg ×1 at 0.3971 0.6311 0.9000; neighbours 3 F at 1.94–2.21 Å, 1 O at 2.30 Å
Sc ×1 at 0.7551 0.7342 0.2758; neighbours 5 F at 2.00–2.12 Å, 2 O at 2.21 Å
Sc ×1 at 0.2511 0.2649 0.7265; neighbours 5 F at 2.02–2.10 Å, 2 O at 2.21 Å
C ×1 at 0.7477 0.5378 0.4813; neighbours 3 O at 1.26–1.30 Å
C ×1 at 0.2385 0.4767 0.5345; neighbours 3 O at 1.25–1.31 Å
O ×1 at 0.7514 0.4395 0.5776; neighbours 1 C at 1.26 Å, 2 Ba at 2.70 Å
O ×1 at 0.2152 0.5106 0.6814; neighbours 1 C at 1.31 Å, 1 Sc at 2.21 Å, 1 Mg at 2.30 Å, 2 Ba at 2.87–3.08 Å
O ×1 at 0.8263 0.6789 0.5133; neighbours 1 C at 1.29 Å, 1 Sc at 2.21 Å, 2 Ba at 2.96–3.13 Å
O ×1 at 0.6685 0.5013 0.3410; neighbours 1 C at 1.30 Å, 1 Sc at 2.21 Å, 2 Ba at 2.91–3.07 Å
O ×1 at 0.2593 0.5816 0.4490; neighbours 1 C at 1.25 Å, 2 Ba at 2.66–2.68 Å
O ×1 at 0.2390 0.3290 0.4877; neighbours 1 C at 1.29 Å, 1 Sc at 2.23 Å, 2 Ba at 2.94–3.50 Å
F ×1 at 0.4886 0.1646 0.1641; neighbours 4 Ba at 2.56–2.80 Å
F ×1 at 0.7713 0.8963 0.1173; neighbours 1 Sc at 2.09 Å, 4 Ba at 2.68–3.35 Å
F ×1 at 0.3081 0.0967 0.8724; neighbours 1 Sc at 2.07 Å, 3 Ba at 2.69–2.89 Å
F ×1 at 0.5511 0.7675 0.7842; neighbours 1 Mg at 1.94 Å, 3 Ba at 2.67–3.09 Å
F ×1 at 0.6076 0.6127 0.0766; neighbours 1 Mg at 2.02 Å, 1 Sc at 2.08 Å, 2 Ba at 2.72–2.97 Å
F ×1 at 0.4717 0.1242 0.6269; neighbours 1 Sc at 2.10 Å, 3 Ba at 2.78–2.90 Å
F ×1 at 0.9760 0.9099 0.3744; neighbours 1 Sc at 2.12 Å, 3 Ba at 2.67–2.70 Å
F ×1 at 0.5163 0.8659 0.3447; neighbours 1 Sc at 2.05 Å, 3 Ba at 2.85–3.23 Å
F ×1 at 0.9982 0.6423 0.1814; neighbours 1 Sc at 2.00 Å, 3 Ba at 2.71–2.92 Å
F ×1 at 0.0437 0.3298 0.8871; neighbours 1 Sc at 2.08 Å, 3 Ba at 2.67–2.88 Å
F ×1 at 0.9746 0.8933 0.8474; neighbours 4 Ba at 2.54–2.76 Å
F ×1 at 0.9746 0.1967 0.1657; neighbours 4 Ba at 2.64–2.72 Å
F ×1 at 0.0077 0.1241 0.6382; neighbours 1 Sc at 2.02 Å, 3 Ba at 2.68–3.18 Å
F ×1 at 0.4905 0.3866 0.8627; neighbours 1 Sc at 2.07 Å, 1 Mg at 2.21 Å, 3 Ba at 2.98–3.18 Å
Volume 490.2 Å³ per formula unit, formation energy -107.42 eV per formula unit

### CuY2H5S2O12F
Space group P2_1/c (No. 14), 92 atoms in the conventional cell
Cell: a = 12.067 Å, b = 6.866 Å, c = 15.337 Å, β = 127.52 °
Y ×4 at 0.7971 0.2216 0.3186; neighbours 1 F at 2.11 Å, 7 O at 2.23–3.17 Å
Y ×4 at 0.6974 0.2838 0.4988; neighbours 1 F at 2.22 Å, 7 O at 2.24–2.82 Å
Cu ×4 at 0.4665 0.4164 0.1949; neighbours 3 O at 1.80–1.93 Å
H ×4 at 0.9818 0.2532 0.2577; neighbours 1 O at 0.98 Å
H ×4 at 0.8252 0.5640 0.4391; neighbours 1 O at 0.96 Å
H ×4 at 0.7740 0.9145 0.4485; neighbours 1 O at 0.97 Å
H ×4 at 0.1109 0.3833 0.4390; neighbours 1 O at 0.98 Å
H ×4 at 0.8998 0.6491 0.1368; neighbours 1 O at 0.98 Å
S ×4 at 0.3974 0.2432 0.4777; neighbours 4 O at 1.46–1.50 Å
S ×4 at 0.0527 0.2500 0.6171; neighbours 4 O at 1.46–1.48 Å
O ×4 at 0.4849 0.2574 0.1009; neighbours 1 S at 1.50 Å, 1 Cu at 1.93 Å, 1 Y at 3.17 Å
O ×4 at 0.4856 0.1917 0.4443; neighbours 1 S at 1.48 Å, 1 Y at 2.24 Å
O ×4 at 0.7159 0.8970 0.5678; neighbours 1 S at 1.46 Å, 1 Y at 2.82 Å
O ×4 at 0.6528 0.5580 0.5596; neighbours 1 S at 1.46 Å, 1 Y at 2.31 Å
O ×4 at 0.9891 0.2150 0.5005; neighbours 1 S at 1.47 Å, 1 Y at 2.30 Å
O ×4 at 0.9400 0.2374 0.6288; neighbours 1 S at 1.48 Å, 1 Y at 2.35 Å
O ×4 at 0.1179 0.4437 0.6483; neighbours 1 S at 1.47 Å, 1 Y at 2.44 Å
O ×4 at 0.1586 0.1036 0.6869; neighbours 1 S at 1.46 Å, 1 Y at 2.31 Å
O ×4 at 0.0142 0.2217 0.3319; neighbours 2 H at 0.98 Å, 1 Y at 2.50 Å
O ×4 at 0.6301 0.3494 0.3221; neighbours 1 Cu at 1.80 Å, 2 Y at 2.23–2.35 Å
O ×4 at 0.7157 0.0221 0.4028; neighbours 1 H at 0.97 Å, 1 Cu at 1.90 Å, 2 Y at 2.42–2.46 Å
O ×4 at 0.1920 0.4394 0.5072; neighbours 2 H at 0.96 Å, 1 Y at 2.36 Å
F ×4 at 0.7522 0.2645 0.1641; neighbours 2 Y at 2.11–2.22 Å
Volume 252.0 Å³ per formula unit, formation energy -45.14 eV per formula unit

### ThUO4
Space group P4/mmm (No. 123), 6 atoms in the conventional cell
Cell: a = 3.896 Å, c = 5.511 Å
Th ×1 at 0.0000 0.0000 0.5000; neighbours 8 O at 2.40 Å
U ×1 at 0.5000 0.5000 0.0000; neighbours 8 O at 2.37 Å
O ×4 at 0.0000 0.5000 0.2459; neighbours 2 U at 2.37 Å, 2 Th at 2.40 Å
Volume 83.6 Å³ per formula unit, formation energy -24.00 eV per formula unit
Same arrangement of atoms: NaYF4, CaSnF4, LaPaO4, DyPaO4

### RbMgH12AsO10
Space group Pmn2_1 (No. 31), 50 atoms in the conventional cell
Cell: a = 6.942 Å, b = 6.182 Å, c = 11.382 Å
Rb ×2 at 0.5000 0.1520 0.2677; neighbours 8 O at 2.89–3.60 Å
Mg ×2 at 0.5000 0.1162 0.6127; neighbours 6 O at 2.06–2.12 Å
As ×2 at 0.0000 0.4856 0.4807; neighbours 4 O at 1.68 Å
H ×4 at 0.7602 0.1361 0.9804; neighbours 1 O at 0.99 Å
H ×4 at 0.8200 0.3084 0.6839; neighbours 1 O at 0.99 Å
H ×2 at 0.0000 0.2201 0.2735; neighbours 1 O at 0.99 Å
H ×4 at 0.3188 0.8996 0.9674; neighbours 1 O at 0.99 Å
H ×2 at 0.0000 0.3297 0.1474; neighbours 1 O at 0.97 Å
H ×4 at 0.6138 0.4923 0.4955; neighbours 1 O at 0.99 Å
H ×4 at 0.2024 0.7181 0.3004; neighbours 1 O at 0.99 Å
O ×2 at 0.0000 0.4591 0.6274; neighbours 1 As at 1.68 Å, 1 Rb at 2.89 Å
O ×2 at 0.0000 0.2385 0.4170; neighbours 1 As at 1.69 Å
O ×4 at 0.7946 0.9836 0.9943; neighbours 2 H at 0.99 Å, 1 Mg at 2.06 Å, 1 Rb at 3.06 Å
O ×4 at 0.7786 0.7838 0.2221; neighbours 2 H at 0.99 Å, 1 Mg at 2.07 Å, 1 Rb at 3.03 Å
O ×4 at 0.2998 0.3842 0.9362; neighbours 1 As at 1.68 Å
O ×2 at 0.5000 0.4280 0.5352; neighbours 2 H at 0.99 Å, 1 Mg at 2.12 Å, 1 Rb at 3.49 Å
O ×2 at 0.0000 0.1916 0.1877; neighbours 2 H at 0.97–0.99 Å, 1 Mg at 2.09 Å, 2 Rb at 3.60 Å
Volume 244.2 Å³ per formula unit, formation energy -36.44 eV per formula unit

### Li2CuPO4
Space group Pm (No. 6), 32 atoms in the conventional cell
Cell: a = 5.022 Å, b = 6.145 Å, c = 10.637 Å, β = 90.50 °
Li ×2 at 0.7950 0.2521 0.3393; neighbours 4 O at 1.91–2.00 Å
Li ×1 at 0.1933 0.0000 0.4268; neighbours 4 O at 1.94–2.04 Å
Li ×2 at 0.1941 0.7530 0.6584; neighbours 4 O at 1.90–2.02 Å
Li ×1 at 0.3030 0.0000 0.9200; neighbours 4 O at 1.91–2.05 Å
Li ×2 at 0.6981 0.7458 0.8380; neighbours 4 O at 1.93–2.00 Å
Cu ×1 at 0.7746 0.5000 0.1064; neighbours 4 O at 1.96–2.38 Å
Cu ×2 at 0.2681 0.7092 0.1685; neighbours 4 O at 2.00–2.34 Å
Cu ×1 at 0.7457 0.5000 0.6031; neighbours 3 O at 1.96–2.23 Å
P ×1 at 0.2059 0.5000 0.8945; neighbours 4 O at 1.54 Å
P ×1 at 0.6878 0.0000 0.5871; neighbours 4 O at 1.53 Å
P ×1 at 0.3050 0.5000 0.4159; neighbours 4 O at 1.53–1.55 Å
P ×1 at 0.8099 0.0000 0.0844; neighbours 4 O at 1.53 Å
O ×2 at 0.7194 0.1997 0.1611; neighbours 1 P at 1.54 Å, 2 Cu at 1.96–2.34 Å, 1 Li at 1.96 Å
O ×1 at 0.1162 0.0000 0.0754; neighbours 1 P at 1.54 Å, 1 Li at 1.91 Å, 2 Cu at 2.18 Å
O ×2 at 0.7961 0.1991 0.6600; neighbours 1 P at 1.55 Å, 1 Cu at 1.96 Å, 2 Li at 1.99–2.02 Å
O ×1 at 0.6892 0.0000 0.9516; neighbours 1 P at 1.53 Å, 3 Li at 1.97 Å
O ×2 at 0.1894 0.2927 0.3524; neighbours 1 P at 1.55 Å, 2 Li at 1.96–2.00 Å, 1 Cu at 2.00 Å
O ×2 at 0.3028 0.7072 0.8276; neighbours 1 P at 1.54 Å, 3 Li at 1.90–2.05 Å
O ×1 at 0.8997 0.5000 0.9008; neighbours 1 P at 1.54 Å, 2 Li at 1.93 Å, 1 Cu at 2.28 Å
O ×1 at 0.3817 0.0000 0.5866; neighbours 1 P at 1.54 Å, 3 Li at 1.94 Å
O ×1 at 0.2300 0.5000 0.5547; neighbours 1 P at 1.53 Å, 2 Li at 1.92 Å
O ×1 at 0.7915 0.0000 0.4520; neighbours 1 P at 1.53 Å, 3 Li at 1.96–2.04 Å
O ×1 at 0.6099 0.5000 0.4031; neighbours 1 P at 1.54 Å, 2 Li at 1.91 Å, 1 Cu at 2.23 Å
O ×1 at 0.3305 0.5000 0.0271; neighbours 1 P at 1.54 Å, 3 Cu at 2.00–2.38 Å
Volume 82.1 Å³ per formula unit, formation energy -18.15 eV per formula unit